Relaxed crystal structures (calculated, ±0.05 eV/atom)

### MnH2C2O4
Space group Pbcn (No. 60), 36 atoms in the conventional cell
Cell: a = 7.444 Å, b = 9.525 Å, c = 5.774 Å
Mn ×4; neighbours 6 O at 2.14–2.22 Å
H ×8; neighbours 1 C at 1.09 Å
C ×8; neighbours 1 H at 1.09 Å, 2 O at 1.24–1.27 Å
O ×8; neighbours 1 C at 1.24 Å, 1 Mn at 2.14 Å
O ×8; neighbours 1 C at 1.27 Å, 2 Mn at 2.20–2.22 Å
Volume 102.3 Å³ per formula unit, formation energy −1.272 eV/atom

### TlEuS2O9
Space group P2_1/c (No. 14), 52 atoms in the conventional cell
Cell: a = 9.894 Å, b = 8.976 Å, c = 10.323 Å, β = 118.16 °
Eu ×4; neighbours 9 O at 2.35–2.75 Å
Tl ×4; neighbours 8 O at 2.79–3.09 Å
S ×4; neighbours 4 O at 1.47 Å
S ×4; neighbours 4 O at 1.47 Å
O ×4; neighbours 1 S at 1.48 Å, 1 Eu at 2.43 Å, 1 Tl at 2.94 Å
O ×4; neighbours 1 S at 1.47 Å, 1 Eu at 2.37 Å, 1 Tl at 3.06 Å
O ×4; neighbours 1 S at 1.47 Å, 1 Eu at 2.37 Å, 1 Tl at 3.03 Å
O ×4; neighbours 1 S at 1.48 Å, 1 Eu at 2.52 Å, 1 Tl at 2.83 Å
O ×4; neighbours 1 Eu at 2.75 Å
O ×4; neighbours 1 S at 1.48 Å, 1 Eu at 2.44 Å, 1 Tl at 2.96 Å
O ×4; neighbours 1 S at 1.48 Å, 1 Eu at 2.51 Å, 1 Tl at 2.79 Å
O ×4; neighbours 1 S at 1.47 Å, 1 Eu at 2.35 Å, 1 Tl at 3.09 Å
O ×4; neighbours 1 S at 1.47 Å, 1 Eu at 2.35 Å, 1 Tl at 3.09 Å
Volume 202.1 Å³ per formula unit, formation energy −1.701 eV/atom